## Polymorphs of Li2FeBO4 (calculated, machine-learned potential, ±1.2 kcal/mol)

A) Pmn2_1, 70.9 Å³ per formula unit, relative energy 3.5 kcal/mol
   Li: 4 O at 1.89–1.97 Å
   Fe: 4 O at 1.86–1.90 Å
   B: 4 O at 1.47–1.50 Å
   O: 1 B at 1.47 Å, 1 Fe at 1.86 Å, 2 Li at 1.89 Å
   O: 1 B at 1.50 Å, 1 Fe at 1.89 Å, 2 Li at 1.97 Å
   O: 1 B at 1.49 Å, 1 Fe at 1.90 Å, 2 Li at 1.93–1.95 Å
B) C222_1, 74.2 Å³ per formula unit, relative energy 2.7 kcal/mol
   Li: 4 O at 1.87–2.01 Å
   Li: 4 O at 1.95–2.01 Å
   Fe: 4 O at 1.85–1.89 Å
   B: 4 O at 1.48 Å
   O: 1 B at 1.49 Å, 1 Fe at 1.85 Å, 2 Li at 1.87–1.95 Å
   O: 1 B at 1.48 Å, 1 Fe at 1.89 Å, 2 Li at 2.01 Å
C) Pnma, 72.7 Å³ per formula unit, relative energy 10.8 kcal/mol
   Li: 4 O at 1.86–1.97 Å
   Fe: 4 O at 1.87–1.93 Å
   B: 4 O at 1.48–1.51 Å
   O: 1 B at 1.48 Å, 1 Fe at 1.89 Å, 2 Li at 1.93–1.97 Å
   O: 1 B at 1.50 Å, 2 Li at 1.86 Å, 1 Fe at 1.87 Å
   O: 1 B at 1.51 Å, 2 Li at 1.91 Å, 1 Fe at 1.93 Å
D) P2_1/c, 84.5 Å³ per formula unit, relative energy 0.0 kcal/mol
   Li: 4 O at 1.89–2.11 Å
   Li: 4 O at 1.90–1.98 Å
   Fe: 4 O at 1.83–1.92 Å
   B: 3 O at 1.34–1.41 Å
   O: 1 B at 1.34 Å, 3 Li at 1.89–1.93 Å
   O: 1 B at 1.41 Å, 1 Fe at 1.92 Å, 2 Li at 1.98–2.11 Å
   O: 1 B at 1.39 Å, 1 Fe at 1.88 Å, 1 Li at 1.90 Å
   O: 2 Fe at 1.83 Å, 2 Li at 1.97–2.10 Å
E) C2/m, 74.8 Å³ per formula unit, relative energy 14.0 kcal/mol
   Li: 4 O at 1.87–2.14 Å
   Li: 4 O at 1.91–1.93 Å
   Fe: 4 O at 1.82–1.95 Å
   B: 4 O at 1.38–1.61 Å
   O: 1 B at 1.61 Å, 2 Fe at 1.95 Å, 1 Li at 2.14 Å
   O: 1 B at 1.38 Å, 3 Li at 1.87–1.91 Å
   O: 1 B at 1.49 Å, 1 Fe at 1.82 Å, 2 Li at 1.93–1.98 Å
F) Pna2_1, 72.0 Å³ per formula unit, relative energy 0.6 kcal/mol
   Li: 4 O at 1.88–1.96 Å
   Li: 4 O at 1.92–2.11 Å
   Fe: 4 O at 1.86–1.89 Å
   B: 4 O at 1.48–1.50 Å
   O: 1 B at 1.50 Å, 1 Fe at 1.89 Å, 2 Li at 1.96–2.11 Å
   O: 1 B at 1.49 Å, 1 Fe at 1.88 Å, 2 Li at 1.94–1.99 Å
   O: 1 B at 1.49 Å, 1 Fe at 1.88 Å, 2 Li at 1.92–1.98 Å
   O: 1 B at 1.48 Å, 1 Fe at 1.86 Å, 2 Li at 1.88–1.92 Å
G) Pnma, 71.4 Å³ per formula unit, relative energy 4.3 kcal/mol
   Li: 4 O at 1.88–1.97 Å
   Fe: 4 O at 1.86–1.90 Å
   B: 4 O at 1.47–1.50 Å
   O: 1 B at 1.49 Å, 1 Fe at 1.90 Å, 2 Li at 1.92–1.97 Å
   O: 1 B at 1.47 Å, 1 Fe at 1.86 Å, 2 Li at 1.88 Å
   O: 1 B at 1.50 Å, 1 Fe at 1.89 Å, 2 Li at 1.95 Å
H) Pc, 72.2 Å³ per formula unit, relative energy 0.7 kcal/mol
   Li: 4 O at 1.92–2.05 Å
   Li: 4 O at 1.88–1.99 Å
   Fe: 4 O at 1.86–1.89 Å
   B: 4 O at 1.48 Å
   O: 1 B at 1.49 Å, 1 Fe at 1.87 Å, 2 Li at 1.95–2.05 Å
   O: 1 B at 1.48 Å, 1 Fe at 1.88 Å, 2 Li at 1.92–1.97 Å
   O: 1 B at 1.48 Å, 1 Fe at 1.86 Å, 2 Li at 1.88–1.92 Å
   O: 1 B at 1.49 Å, 1 Fe at 1.89 Å, 2 Li at 1.99–2.03 Å

---

## Polymorphs of Li2FeF5 (±5 kJ/mol)

a) P2_1/c, 82.1 Å³ per formula unit, relative energy 17.0 kJ/mol
   Li: 4 to 6 F at 1.81–2.33 Å
   Fe: 6 F at 1.87–1.98 Å
   F: 0 to 2 Fe at 1.87–1.98 Å, 1 to 4 Li at 1.81–2.33 Å

b) P2_12_12_1, 102.6 Å³ per formula unit, relative energy 47.1 kJ/mol
   Li: 4 to 5 F at 1.83–2.32 Å
   Fe: 5 F at 1.82–1.95 Å
   F: 1 to 3 Li at 1.83–2.32 Å, 1 Fe at 1.82–1.95 Å

c) C2/c, 82.3 Å³ per formula unit, relative energy 0.0 kJ/mol
   Li: 6 F at 1.85–2.23 Å
   Fe: 6 F at 1.89–1.98 Å
   F: 1 to 2 Fe at 1.89–1.98 Å, 2 to 3 Li at 1.85–2.23 Å

d) P2_1/c, 83.1 Å³ per formula unit, relative energy 11.7 kJ/mol
   Li: 4 to 6 F at 1.81–2.29 Å
   Fe: 6 F at 1.87–2.00 Å
   F: 1 to 2 Fe at 1.87–2.00 Å, 1 to 3 Li at 1.81–2.29 Å